# Relaxed crystal structures (computed, machine-learned potential, ±5 kJ/mol per atom)

### Sr2CaN2
Space group Cmce (No. 64), 40 atoms in the conventional cell
Cell: a = 4.405 Å, b = 13.555 Å, c = 18.285 Å
Sr ×8 at 0.0000 0.5287 0.3568; neighbours 3 N at 2.49 Å
Sr ×8 at 0.5000 0.6418 0.4837; neighbours 5 N at 2.54–3.04 Å
Ca ×8 at 0.5000 0.8053 0.1589; neighbours 2 N at 2.19–2.24 Å
N ×8 at 0.5000 0.9562 0.1094; neighbours 1 Ca at 2.24 Å, 4 Sr at 2.49–3.04 Å
N ×8 at 0.5000 0.6888 0.0757; neighbours 1 Ca at 2.19 Å, 4 Sr at 2.50–2.85 Å
Volume 136.5 Å³ per formula unit, formation energy -172 kJ/mol

### SrCa2WN4
Space group Pbca (No. 61), 64 atoms in the conventional cell
Cell: a = 9.266 Å, b = 11.275 Å, c = 10.135 Å
Sr ×8 at 0.8114 0.8819 0.7216; neighbours 8 N at 2.57–3.37 Å
Ca ×8 at 0.3674 0.3598 0.4687; neighbours 6 N at 2.41–2.84 Å
Ca ×8 at 0.0273 0.1014 0.8772; neighbours 6 N at 2.35–2.94 Å
W ×8 at 0.8088 0.8882 0.3981; neighbours 4 N at 1.86 Å
N ×8 at 0.6057 0.2681 0.4987; neighbours 1 W at 1.87 Å, 3 Ca at 2.38–2.84 Å, 2 Sr at 2.71–3.37 Å
N ×8 at 0.2056 0.6740 0.7436; neighbours 1 W at 1.86 Å, 3 Ca at 2.41–2.94 Å, 2 Sr at 2.57–3.32 Å
N ×8 at 0.8171 0.0266 0.0069; neighbours 1 W at 1.87 Å, 3 Ca at 2.35–2.55 Å, 2 Sr at 2.69–3.32 Å
N ×8 at 0.4463 0.5027 0.6621; neighbours 1 W at 1.87 Å, 3 Ca at 2.46–2.67 Å, 2 Sr at 2.69–2.99 Å
Volume 132.4 Å³ per formula unit, formation energy -832 kJ/mol

### Ca3Ta3N5
Space group P-1 (No. 2), 22 atoms in the conventional cell
Cell: a = 5.741 Å, b = 7.740 Å, c = 7.895 Å, α = 105.78 °, β = 107.65 °, γ = 102.56 °
Ca ×2 at 0.2502 0.4170 0.5605; neighbours 6 N at 2.35–3.19 Å
Ca ×2 at 0.3280 0.1238 0.1856; neighbours 6 N at 2.31–3.15 Å
Ca ×2 at 0.2975 0.7714 0.3522; neighbours 6 N at 2.43–2.62 Å
Ta ×2 at 0.1565 0.0266 0.7094; neighbours 5 N at 2.07–2.16 Å
Ta ×2 at 0.2739 0.4226 0.0053; neighbours 4 N at 2.07–2.25 Å, 3 Ta at 2.65–2.82 Å
Ta ×2 at 0.8664 0.2921 0.1154; neighbours 4 N at 2.06–2.26 Å, 2 Ta at 2.81 Å
N ×2 at 0.9938 0.1598 0.9017; neighbours 3 Ta at 2.07–2.16 Å, 3 Ca at 2.31–2.60 Å
N ×2 at 0.2550 0.4365 0.2702; neighbours 2 Ta at 2.06–2.10 Å, 4 Ca at 2.35–2.57 Å
N ×2 at 0.2271 0.0792 0.4794; neighbours 2 Ta at 2.07–2.10 Å, 4 Ca at 2.48–2.65 Å
N ×2 at 0.4939 0.2683 0.8903; neighbours 4 Ta at 2.14–2.26 Å, 3 Ca at 2.53–3.19 Å
N ×2 at 0.7884 0.2366 0.3416; neighbours 2 Ta at 2.08–2.10 Å, 4 Ca at 2.39–2.66 Å
Volume 152.0 Å³ per formula unit, formation energy -1073 kJ/mol


CaTcN3
Space group C2/c (No. 15), 40 atoms in the conventional cell
Cell: a = 10.598 Å, b = 9.632 Å, c = 5.978 Å, β = 106.79 °
Ca ×4; neighbours 8 N at 2.53–2.78 Å
Ca ×4; neighbours 6 N at 2.36–2.44 Å
Tc ×8; neighbours 4 N at 1.71–1.90 Å
N ×8; neighbours 2 Tc at 1.89 Å, 2 Ca at 2.68–2.78 Å
N ×8; neighbours 1 Tc at 1.75 Å, 3 Ca at 2.41–2.55 Å
N ×8; neighbours 1 Tc at 1.71 Å, 2 Ca at 2.36–2.53 Å
Volume 73.0 Å³ per formula unit, formation energy -128 kJ/mol

Ca3TeN4
Space group P31c (No. 159), 144 atoms in the conventional cell
Cell: a = 17.162 Å, c = 9.388 Å
Ca ×2; neighbours 3 N at 2.29 Å
Ca ×2; neighbours 3 N at 2.38 Å
Ca ×2; neighbours 6 N at 2.37–2.88 Å
Ca ×6; neighbours 5 N at 2.39–2.89 Å
Ca ×6; neighbours 5 N at 2.43–2.80 Å
Ca ×6; neighbours 6 N at 2.34–3.05 Å
Ca ×6; neighbours 6 N at 2.48–2.71 Å
Ca ×6; neighbours 5 N at 2.36–2.67 Å
Ca ×6; neighbours 7 N at 2.33–3.19 Å
Ca ×6; neighbours 6 N at 2.36–3.13 Å
Ca ×6; neighbours 6 N at 2.34–3.13 Å
Te ×6; neighbours 4 N at 1.92–1.95 Å
Te ×6; neighbours 4 N at 1.92 Å
Te ×6; neighbours 4 N at 1.90–1.95 Å
N ×6; neighbours 1 Te at 1.93 Å, 4 Ca at 2.29–3.05 Å
N ×6; neighbours 1 Te at 1.94 Å, 4 Ca at 2.51–2.80 Å
N ×6; neighbours 1 Te at 1.93 Å, 4 Ca at 2.41–2.67 Å
N ×6; neighbours 1 Te at 1.92 Å, 4 Ca at 2.40–3.13 Å
N ×6; neighbours 1 Te at 1.93 Å, 4 Ca at 2.34–2.64 Å
N ×6; neighbours 1 Te at 1.94 Å, 5 Ca at 2.34–3.19 Å
N ×6; neighbours 1 Te at 1.93 Å, 4 Ca at 2.43–2.45 Å
N ×6; neighbours 1 Te at 1.92 Å, 4 Ca at 2.39–3.13 Å
N ×6; neighbours 1 Te at 1.92 Å, 4 Ca at 2.35–2.76 Å
N ×6; neighbours 1 Te at 1.95 Å, 5 Ca at 2.36–2.97 Å
N ×6; neighbours 1 Te at 1.95 Å, 4 Ca at 2.47–2.67 Å
N ×6; neighbours 1 Te at 1.90 Å, 4 Ca at 2.33–2.75 Å
Volume 133.0 Å³ per formula unit, formation energy -349 kJ/mol

Ca6Te3N2
Space group R-3c (No. 167), 66 atoms in the conventional cell
Cell: a = 11.957 Å, c = 13.081 Å
Ca ×36; neighbours 2 N at 2.37–2.49 Å, 4 Te at 3.19–3.32 Å
Te ×18; neighbours 8 Ca at 3.19–3.32 Å
N ×6; neighbours 6 Ca at 2.37 Å
N ×6; neighbours 6 Ca at 2.49 Å
Volume 269.9 Å³ per formula unit, formation energy -1570 kJ/mol

Ca7TeN6
Space group C2/m (No. 12), 56 atoms in the conventional cell
Cell: a = 13.148 Å, b = 12.195 Å, c = 6.445 Å, β = 116.32 °
Ca ×4; neighbours 4 N at 2.48–2.66 Å
Ca ×4; neighbours 4 N at 2.38–2.50 Å
Ca ×8; neighbours 5 N at 2.27–2.66 Å
Ca ×8; neighbours 5 N at 2.38–2.73 Å
Ca ×4; neighbours 4 N at 2.36–2.55 Å
Te ×4; neighbours 4 N at 2.02–2.13 Å
N ×8; neighbours 1 Te at 2.13 Å, 5 Ca at 2.27–2.66 Å
N ×8; neighbours 1 Te at 2.02 Å, 5 Ca at 2.38–2.73 Å
N ×4; neighbours 6 Ca at 2.38–2.59 Å
N ×4; neighbours 6 Ca at 2.44–2.66 Å
Volume 231.6 Å³ per formula unit, formation energy -876 kJ/mol